# Relaxed crystal structure (calculated, ±0.05 eV/atom)

### Ti3Nb
Space group P6_3/mmc (No. 194), 8 atoms in the conventional cell
Cell: a = 5.857 Å, c = 4.752 Å
Ti ×6 at 0.3335 0.1668 0.7500
Nb ×2 at 0.6667 0.3333 0.2500
Volume 70.6 Å³ per formula unit, formation energy 0.082 eV/atom
Same arrangement of atoms: Na3Mg, Ni3Au, YbGd3, Co3Ga